Solid-state reactions, energies at 0 K (calculated)

3 CdSe + 2 LuF3 -> 3 CdF2 + Lu2Se3   664 ± 40 kJ/mol
2 Na3N + Gd2Te3 -> 3 Na2Te + 2 GdN   -1006 ± 40 kJ/mol
2 Sc2Te3 + 3 ZrSe2 -> 2 Sc2Se3 + 3 ZrTe2   -90 ± 60 kJ/mol
Sc2O3 + 2 LuCl3 -> 2 ScCl3 + Lu2O3   10 ± 20 kJ/mol
3 CaTe + 2 LuF3 -> 3 CaF2 + Lu2Te3   4 ± 40 kJ/mol
2 ZnSe + ZrI4 -> 2 ZnI2 + ZrSe2   -20 ± 30 kJ/mol

* * *

2 NaF + CdBr2 -> 2 NaBr + CdF2   42 ± 5 kJ/mol
YN + LuF3 -> YF3 + LuN   -66 ± 20 kJ/mol
3 Na2O + Ga2Se3 -> 3 Na2Se + Ga2O3   -600 ± 40 kJ/mol

* * *

3 CdF2 + 2 YN → Cd3N2 + 2 YF3   -91 ± 10 kcal/mol
K2S + 2 CsI → 2 KI + Cs2S   10 ± 4 kcal/mol
Li3N + YCl3 → 3 LiCl + YN   -100 ± 6 kcal/mol